# Relaxed crystal structures (computed, from a machine-learned potential, ±0.03 eV per atom)

### Sm2Se3O9
Space group P-1 (No. 2), 28 atoms in the conventional cell
Cell: a = 6.956 Å, b = 7.860 Å, c = 9.039 Å, α = 70.31 °, β = 75.59 °, γ = 63.88 °
Sm ×2 at 0.6281 0.3492 0.3216; neighbours 9 O at 2.35–2.69 Å
Sm ×2 at 0.2268 0.3114 0.1286; neighbours 8 O at 2.32–2.55 Å
Se ×2 at 0.4536 0.1751 0.7443; neighbours 3 O at 1.68–1.70 Å
Se ×2 at 0.1882 0.7678 0.0380; neighbours 3 O at 1.68–1.73 Å
Se ×2 at 0.8717 0.7789 0.4877; neighbours 3 O at 1.65–1.72 Å
O ×2 at 0.6734 0.0218 0.8366; neighbours 1 Se at 1.68 Å, 1 Sm at 2.32 Å
O ×2 at 0.6402 0.7906 0.6150; neighbours 1 Se at 1.72 Å, 2 Sm at 2.42–2.46 Å
O ×2 at 0.3902 0.7860 0.8940; neighbours 1 Se at 1.68 Å, 2 Sm at 2.40–2.57 Å
O ×2 at 0.3182 0.3383 0.8561; neighbours 1 Se at 1.70 Å, 2 Sm at 2.35–2.57 Å
O ×2 at 0.9025 0.3407 0.0527; neighbours 1 Se at 1.73 Å, 3 Sm at 2.41–2.69 Å
O ×2 at 0.5402 0.3330 0.5933; neighbours 1 Se at 1.69 Å, 2 Sm at 2.35–2.54 Å
O ×2 at 0.6996 0.4369 0.8210; neighbours 1 Se at 1.68 Å, 2 Sm at 2.45–2.51 Å
O ×2 at 0.1639 0.9887 0.5876; neighbours 1 Se at 1.65 Å, 1 Sm at 2.36 Å
O ×2 at 0.0316 0.6835 0.6379; neighbours 1 Se at 1.72 Å, 2 Sm at 2.37–2.41 Å
Volume 207.4 Å³ per formula unit, formation energy -29.46 eV per formula unit

---

### Sm2Se2O
Space group Pnma (No. 62), 20 atoms in the conventional cell
Cell: a = 16.061 Å, b = 3.974 Å, c = 7.090 Å
Sm ×4 at 0.5394 0.2500 0.1994; neighbours 3 O at 2.33 Å, 6 Se at 3.05–3.93 Å
Sm ×4 at 0.6629 0.2500 0.7575; neighbours 1 O at 2.27 Å, 5 Se at 2.84–2.94 Å
Se ×4 at 0.5999 0.7500 0.5086; neighbours 5 Sm at 2.84–3.11 Å
Se ×4 at 0.6788 0.7500 0.0507; neighbours 6 Sm at 2.89–3.93 Å
O ×4 at 0.5310 0.2500 0.8713; neighbours 4 Sm at 2.27–2.34 Å
Volume 113.1 Å³ per formula unit, formation energy -13.81 eV per formula unit

---

### Sm2SeO2
Space group P-3m1 (No. 164), 5 atoms in the conventional cell
Cell: a = 3.905 Å, c = 6.885 Å
Sm ×2 at 0.6667 0.3333 0.7117; neighbours 4 O at 2.32 Å, 3 Se at 3.00 Å
Se ×1 at 0.0000 0.0000 0.0000; neighbours 6 Sm at 3.00 Å
O ×2 at 0.6667 0.3333 0.3745; neighbours 4 Sm at 2.32 Å
Volume 90.9 Å³ per formula unit, formation energy -16.87 eV per formula unit

---

### Sm7VSe8O4
Space group Pbam (No. 55), 40 atoms in the conventional cell
Cell: a = 14.149 Å, b = 15.377 Å, c = 3.933 Å
Sm ×4 at 0.0067 0.3100 0.5000; neighbours 3 O at 2.32–2.35 Å, 6 Se at 3.02–3.77 Å
Sm ×4 at 0.2199 0.1642 0.5000; neighbours 1 O at 2.36 Å, 6 Se at 2.87–3.15 Å
Sm ×4 at 0.2103 0.3829 0.0000; neighbours 3 O at 2.31–2.33 Å, 6 Se at 2.96–3.80 Å
Sm ×2 at 0.0000 0.0000 0.0000; neighbours 6 Se at 2.83–2.88 Å
V ×2 at 0.0000 0.5000 0.0000; neighbours 2 O at 1.94 Å, 4 Se at 2.64 Å
Se ×4 at 0.3543 0.4708 0.5000; neighbours 5 Sm at 2.88–3.15 Å
Se ×4 at 0.3804 0.0320 0.5000; neighbours 2 V at 2.64 Å, 5 Sm at 3.02–3.77 Å
Se ×4 at 0.0701 0.1721 0.0000; neighbours 6 Sm at 2.83–3.80 Å
Se ×4 at 0.3451 0.2360 0.0000; neighbours 5 Sm at 2.87–3.10 Å
O ×4 at 0.1729 0.3118 0.5000; neighbours 4 Sm at 2.31–2.36 Å
O ×4 at 0.0455 0.3810 0.0000; neighbours 1 V at 1.94 Å, 3 Sm at 2.32–2.33 Å
Volume 427.9 Å³ per formula unit, formation energy -52.28 eV per formula unit

---

### SnSe2O6
Space group Pa-3 (No. 205), 36 atoms in the conventional cell
Cell: a = 8.128 Å
Sn ×4 at 0.5000 0.5000 0.0000; neighbours 6 O at 2.03 Å
Se ×8 at 0.8358 0.1642 0.6642; neighbours 3 O at 1.70 Å
O ×24 at 0.2465 0.4690 0.4693; neighbours 1 Se at 1.70 Å, 1 Sn at 2.03 Å
Volume 134.2 Å³ per formula unit, formation energy -11.19 eV per formula unit

---

### SnSe2O6
Space group P2_1/c (No. 14), 18 atoms in the conventional cell
Cell: a = 4.742 Å, b = 8.508 Å, c = 6.883 Å, β = 110.52 °
Sn ×2 at 0.0000 0.5000 0.5000; neighbours 6 O at 2.03–2.05 Å
Se ×4 at 0.6346 0.1491 0.3169; neighbours 3 O at 1.69–1.71 Å
O ×4 at 0.9148 0.0587 0.2625; neighbours 1 Se at 1.69 Å, 1 Sn at 2.05 Å
O ×4 at 0.2748 0.6592 0.6958; neighbours 1 Se at 1.70 Å, 1 Sn at 2.03 Å
O ×4 at 0.6497 0.8465 0.9183; neighbours 1 Se at 1.71 Å, 1 Sn at 2.03 Å
Volume 130.1 Å³ per formula unit, formation energy -11.20 eV per formula unit